# Crystal structures (computed, from a machine-learned potential, ±0.05 eV/atom)

Ta3Pt
Space group Fm-3m (No. 225), 16 atoms in the conventional cell
Cell: a = 6.468 Å
Ta ×8 at 0.7500 0.7500 0.7500; neighbours 4 Pt at 2.80 Å, 10 Ta at 2.80–3.23 Å
Ta ×4 at 0.5000 0.0000 0.5000; neighbours 8 Ta at 2.80 Å, 6 Pt at 3.23 Å
Pt ×4 at 0.5000 0.0000 0.0000; neighbours 14 Ta at 2.80–3.23 Å
Volume 67.6 Å³ per formula unit, formation energy -0.258 eV/atom

TbPt
Space group Pm-3m (No. 221), 2 atoms in the conventional cell
Cell: a = 3.467 Å
Tb ×1 at 0.0000 0.0000 0.0000; neighbours 8 Pt at 3.00 Å, 6 Tb at 3.47 Å
Pt ×1 at 0.5000 0.5000 0.5000; neighbours 8 Tb at 3.00 Å
Volume 41.7 Å³ per formula unit, formation energy -1.142 eV/atom

Tb2Pt
Space group Pnma (No. 62), 12 atoms in the conventional cell
Cell: a = 7.106 Å, b = 4.730 Å, c = 8.750 Å
Tb ×4 at 0.6467 0.2500 0.9186; neighbours 4 Pt at 2.87–2.94 Å, 12 Tb at 3.40–4.73 Å
Tb ×4 at 0.5119 0.2500 0.3299; neighbours 5 Pt at 2.85–3.58 Å, 12 Tb at 3.40–4.73 Å
Pt ×4 at 0.2428 0.2500 0.9034; neighbours 9 Tb at 2.85–3.58 Å
Volume 73.5 Å³ per formula unit, formation energy -0.892 eV/atom

Tb3Pt4
Space group R-3 (No. 148), 42 atoms in the conventional cell
Cell: a = 13.164 Å, c = 5.646 Å
Tb ×18 at 0.4561 0.2901 0.5710; neighbours 9 Pt at 2.83–3.27 Å, 9 Tb at 3.42–4.39 Å
Pt ×3 at 0.0000 0.0000 0.0000; neighbours 2 Pt at 2.82 Å, 6 Tb at 2.87 Å
Pt ×3 at 0.3333 0.6667 0.1667; neighbours 2 Pt at 2.82 Å, 6 Tb at 2.94 Å
Pt ×18 at 0.4474 0.0600 0.6114; neighbours 7 Tb at 2.83–3.27 Å, 3 Pt at 2.86–2.94 Å
Volume 141.2 Å³ per formula unit, formation energy -1.154 eV/atom